# Mixtures of solids and their lowest-energy products at 0 K (calculated)

PuSe2 + PtSe2: no products of lower energy found
2 NH3 + 2 Tm -> 3 H2 + 2 TmN   -124 ± 19 kcal/mol

---

2 LaCl3 + 3 Tm = 2 La + 3 TmCl2
Formation energies (eV): LaCl3 -11.15; Tm 0.00; La 0.00; TmCl2 -7.52.
ΔE = 2×(0.00) + 3×(-7.52) − 2×(-11.15) − 3×(0.00) = -0.26 ± 0.2 eV

2 HgS + Zr = 2 Hg + ZrS2
Formation energies (eV): HgS -0.503; Zr 0.000; Hg 0.000; ZrS2 -5.228.
ΔE = 2×(0.000) + 1×(-5.228) − 2×(-0.503) − 1×(0.000) ≈ -4.22 ± 0.17 eV

Ce2Se3 + Y = 2 CeSe + YSe
Formation energies (eV): Ce2Se3 -11.25; Y 0.00; CeSe -4.34; YSe -4.07.
ΔE = 2×(-4.34) + 1×(-4.07) − 1×(-11.25) − 1×(0.00) = -1.50 ± 0.2 eV

HfO2 + 2 Eu = Hf + 2 EuO
Formation energies (eV): HfO2 -11.63; Eu 0.00; Hf 0.00; EuO -6.18.
ΔE = 1×(0.00) + 2×(-6.18) − 1×(-11.63) − 2×(0.00) = -0.73 ± 0.1 eV

HgF2 + CrF3: no products of lower energy found

AgBr + LuBr3: no products of lower energy found

HgF2 + SiF4: no products of lower energy found

La2Se3 + In: no products of lower energy found

---

TaBr5 + HfBr4: no products of lower energy found
NbI5 + IrI3: no products of lower energy found
IrBr3 + 3 Ag -> Ir + 3 AgBr   -33 ± 3 kcal/mol

---

Li3N + Eu -> 3 Li + EuN   -69 ± 40 kJ/mol
SrF2 + Al: no products of lower energy found
ZnTe + HfTe2: no products of lower energy found

---

CsF + Bi: no products of lower energy found

H2S + Li2S = 2 LiHS
Formation energies (kcal/mol): H2S −13.2; Li2S −106.9; LiHS −62.4.
ΔE = 2×(−62.4) − 1×(−13.2) − 1×(−106.9) ≈ −5 ± 4 kcal/mol

2 CsCl + WCl4 = Cs2WCl6
Formation energies (kcal/mol): CsCl −106.1; WCl4 −111.6; Cs2WCl6 −349.4.
ΔE = 1×(−349.4) − 2×(−106.1) − 1×(−111.6) ≈ −26 ± 1.5 kcal/mol

NaCl + Hg2Cl2: no products of lower energy found

SnF4 + Xe: no products of lower energy found

B2O3 + 2 Pm = 2 B + Pm2O3
Formation energies (kcal/mol): B2O3 −309; Pm 0; B 0; Pm2O3 −438.
ΔE = 2×(0) + 1×(−438) − 1×(−309) − 2×(0) = −129 ± 3 kcal/mol

TbBr3 + Dy = DyBr2 + TbBr
Formation energies (kcal/mol): TbBr3 −187; Dy 0; DyBr2 −135; TbBr −64.
ΔE = 1×(−135) + 1×(−64) − 1×(−187) − 1×(0) = −12 ± 2 kcal/mol

Na2Te + EuTe: no products of lower energy found

CrBr3 + FeBr2: no products of lower energy found

EuBr3 + GdBr3: no products of lower energy found

---

2 UCl6 + 3 Cr -> 3 CrCl2 + 2 UCl3   -8.23 ± 0.3 eV
NdI3 + GeI2: no products of lower energy found
3 HgTe + Tl2Te -> Hg3Tl2Te4   -0.01 ± 0.3 eV
AlCl3 + Ni: no products of lower energy found
PCl3 + La -> P + LaCl3   -7.84 ± 0.1 eV
B2O3 + Pr2O3 -> 2 PrBO3   -1.92 ± 0.17 eV
KF + Au: no products of lower energy found
ZrBr4 + SiBr4: no products of lower energy found
P2S3 + 3 Be -> 2 P + 3 BeS   -6.96 ± 0.3 eV
FeCl2 + AcCl3: no products of lower energy found